Crystal structures (computed, machine-learned potential, ±0.03 eV/atom)

### Na5Ni2C2P2O14
Space group P1 (No. 1), 50 atoms in the conventional cell
Cell: a = 8.135 Å, b = 8.161 Å, c = 8.811 Å, α = 87.38 °, β = 88.69 °, γ = 77.31 °
Na ×1 at 0.2412 0.4690 0.9338; neighbours 7 O at 2.28–2.96 Å
Na ×1 at 0.1113 0.8692 0.7432; neighbours 7 O at 2.32–2.75 Å
Na ×1 at 0.6084 0.3615 0.7442; neighbours 7 O at 2.27–2.87 Å
Na ×1 at 0.3896 0.1097 0.7281; neighbours 7 O at 2.22–2.73 Å
Na ×1 at 0.8581 0.6411 0.7461; neighbours 7 O at 2.28–2.80 Å
Na ×1 at 0.6252 0.8888 0.2547; neighbours 7 O at 2.26–2.56 Å
Na ×1 at 0.3870 0.6233 0.2629; neighbours 7 O at 2.23–2.86 Å
Na ×1 at 0.8919 0.1445 0.2596; neighbours 7 O at 2.25–2.74 Å
Na ×1 at 0.7504 0.5111 0.0829; neighbours 6 O at 2.34–2.73 Å
Na ×1 at 0.2637 0.0394 0.0739; neighbours 7 O at 2.33–2.81 Å
Ni ×1 at 0.0076 0.2331 0.6455; neighbours 6 O at 1.86–2.28 Å
Ni ×1 at 0.5064 0.7277 0.6561; neighbours 6 O at 2.00–2.19 Å
Ni ×1 at 0.9930 0.7665 0.3470; neighbours 6 O at 1.88–2.16 Å
Ni ×1 at 0.4883 0.2719 0.3432; neighbours 6 O at 2.02–2.22 Å
P ×1 at 0.2195 0.5193 0.5769; neighbours 4 O at 1.49–1.57 Å
P ×1 at 0.7314 0.0219 0.5751; neighbours 4 O at 1.52–1.56 Å
P ×1 at 0.2754 0.9743 0.4160; neighbours 4 O at 1.53–1.56 Å
P ×1 at 0.7768 0.4833 0.4273; neighbours 4 O at 1.52–1.56 Å
C ×1 at 0.4833 0.7615 0.9376; neighbours 3 O at 1.27–1.29 Å
C ×1 at 0.9822 0.2600 0.9224; neighbours 3 O at 1.25–1.32 Å
C ×1 at 0.0210 0.7288 0.0773; neighbours 3 O at 1.26–1.32 Å
C ×1 at 0.5133 0.2457 0.0638; neighbours 3 O at 1.28–1.29 Å
O ×1 at 0.0080 0.7146 0.9367; neighbours 1 C at 1.26 Å, 3 Na at 2.28–2.44 Å
O ×1 at 0.4824 0.2193 0.9268; neighbours 1 C at 1.28 Å, 4 Na at 2.22–2.81 Å
O ×1 at 0.5900 0.6420 0.8747; neighbours 1 C at 1.29 Å, 1 Ni at 2.10 Å, 3 Na at 2.35–2.58 Å
O ×1 at 0.0861 0.1502 0.8409; neighbours 1 C at 1.32 Å, 1 Ni at 1.89 Å, 3 Na at 2.45–2.60 Å
O ×1 at 0.3747 0.8581 0.8499; neighbours 1 C at 1.29 Å, 1 Ni at 2.19 Å, 3 Na at 2.30–2.55 Å
O ×1 at 0.8657 0.3608 0.8495; neighbours 1 C at 1.27 Å, 1 Ni at 2.28 Å, 3 Na at 2.31–2.50 Å
O ×1 at 0.6705 0.8870 0.6718; neighbours 1 P at 1.52 Å, 1 Ni at 2.07 Å, 2 Na at 2.32–2.64 Å
O ×1 at 0.1419 0.3914 0.6761; neighbours 1 P at 1.56 Å, 1 Ni at 1.90 Å, 3 Na at 2.58–2.80 Å
O ×1 at 0.3377 0.5726 0.6894; neighbours 1 P at 1.54 Å, 1 Ni at 2.07 Å, 3 Na at 2.45–2.75 Å
O ×1 at 0.8680 0.0763 0.6703; neighbours 1 P at 1.56 Å, 1 Ni at 1.89 Å, 2 Na at 2.38–2.87 Å
O ×1 at 0.2002 0.0501 0.5644; neighbours 1 P at 1.53 Å, 1 Ni at 2.05 Å, 2 Na at 2.28–2.32 Å
O ×1 at 0.6972 0.5455 0.5771; neighbours 1 P at 1.52 Å, 1 Ni at 2.03 Å, 2 Na at 2.27 Å
O ×1 at 0.0741 0.6769 0.5404; neighbours 1 P at 1.57 Å, 1 Ni at 1.90 Å, 2 Na at 2.50–2.55 Å
O ×1 at 0.5847 0.1747 0.5474; neighbours 1 P at 1.54 Å, 1 Ni at 2.04 Å, 2 Na at 2.35–2.40 Å
O ×1 at 0.4138 0.8167 0.4530; neighbours 1 P at 1.54 Å, 1 Ni at 2.00 Å, 2 Na at 2.40–2.56 Å
O ×1 at 0.9238 0.3282 0.4594; neighbours 1 P at 1.56 Å, 1 Ni at 1.86 Å, 1 Na at 2.42 Å
O ×1 at 0.8055 0.9572 0.4226; neighbours 1 P at 1.53 Å, 1 Ni at 2.05 Å, 2 Na at 2.26 Å
O ×1 at 0.3040 0.4476 0.4348; neighbours 1 P at 1.49 Å, 1 Ni at 2.02 Å, 1 Na at 2.23 Å
O ×1 at 0.1397 0.9233 0.3168; neighbours 1 P at 1.56 Å, 1 Ni at 1.94 Å, 3 Na at 2.44–2.86 Å
O ×1 at 0.8388 0.6215 0.3307; neighbours 1 P at 1.55 Å, 1 Ni at 1.92 Å, 2 Na at 2.55–2.58 Å
O ×1 at 0.3497 0.0957 0.3130; neighbours 1 P at 1.53 Å, 1 Ni at 2.04 Å, 2 Na at 2.33–2.55 Å
O ×1 at 0.6549 0.4293 0.3206; neighbours 1 P at 1.53 Å, 1 Ni at 2.06 Å, 3 Na at 2.34–2.74 Å
O ×1 at 0.1305 0.6335 0.1602; neighbours 1 C at 1.27 Å, 1 Ni at 2.16 Å, 2 Na at 2.28–2.50 Å
O ×1 at 0.6282 0.1501 0.1443; neighbours 1 C at 1.28 Å, 1 Ni at 2.22 Å, 2 Na at 2.31–2.38 Å
O ×1 at 0.4198 0.3723 0.1295; neighbours 1 C at 1.29 Å, 1 Ni at 2.06 Å, 2 Na at 2.28–2.37 Å
O ×1 at 0.9153 0.8442 0.1517; neighbours 1 C at 1.32 Å, 1 Ni at 1.88 Å, 2 Na at 2.47–2.64 Å
O ×1 at 0.4842 0.7817 0.0793; neighbours 1 C at 1.27 Å, 4 Na at 2.26–2.73 Å
O ×1 at 0.0079 0.2654 0.0616; neighbours 1 C at 1.25 Å, 4 Na at 2.25–2.96 Å
Volume 285.0 Å³ per formula unit, formation energy -2.037 eV/atom

### Na3GaBr6
Space group Fm-3m (No. 225), 40 atoms in the conventional cell
Cell: a = 10.565 Å
Na ×8 at 0.2500 0.2500 0.7500
Na ×4 at 0.0000 0.0000 0.5000; neighbours 6 Br at 2.78 Å
Ga ×4 at 0.5000 0.0000 0.5000; neighbours 6 Br at 2.50 Å
Br ×24 at 0.2365 0.0000 0.0000; neighbours 1 Ga at 2.50 Å, 1 Na at 2.78 Å
Volume 294.8 Å³ per formula unit, formation energy -1.296 eV/atom